## Reaction energies between solids at 0 K (calculated, machine-learned potential)

Li2Se + 2 NaF -> 2 LiF + Na2Se   -0.35 ± 0.2 eV
3 NaI + LuN -> Na3N + LuI3   8.06 ± 0.3 eV
3 Na2S + Sc2Te3 -> 3 Na2Te + Sc2S3   -2.36 ± 0.4 eV
2 BeS + HfCl4 -> 2 BeCl2 + HfS2   0.02 ± 0.2 eV
3 BaCl2 + Sc2Se3 -> 3 BaSe + 2 ScCl3   2.67 ± 0.4 eV
3 BeI2 + Nd2O3 -> 3 BeO + 2 NdI3   -6.05 ± 0.2 eV